Sr2Cu2YBi2O8 polymorphs (computed, ±10 kJ/mol)

a) C222, 219.1 Å³ per formula unit, energy above the lowest 0.0 kJ/mol; a = 5.389 Å, b = 30.191 Å, c = 5.387 Å
   Sr: 9 O at 2.61–2.83 Å
   Y: 8 O at 2.38–2.40 Å
   Cu: 5 O at 1.91–2.42 Å
   Bi: 3 O at 2.08–2.20 Å
   O: 0 to 2 Bi at 2.08–2.20 Å, 0 to 2 Cu at 1.91–2.42 Å, 1 to 4 Sr at 2.61–2.83 Å, 0 to 2 Y at 2.38–2.40 Å

b) C2/m, 215.3 Å³ per formula unit, energy above the lowest 22.7 kJ/mol; a = 29.972 Å, b = 3.795 Å, c = 3.798 Å, β = 94.7 °
   Sr: 9 O at 2.57–2.78 Å
   Y: 8 O at 2.39 Å
   Cu: 5 O at 1.90–2.43 Å
   Bi: 3 O at 2.09–2.24 Å
   O: 0 to 2 Cu at 1.90–2.43 Å, 0 to 2 Y at 2.39 Å, 1 to 4 Sr at 2.57–2.78 Å, 0 to 2 Bi at 2.09–2.24 Å